Relaxed crystal structures (calculated, ±3 kJ/mol per atom)

### MgMn6O4F8
Space group P1 (No. 1), 19 atoms in the conventional cell
Cell: a = 5.164 Å, b = 5.828 Å, c = 7.913 Å, α = 88.46 °, β = 89.02 °, γ = 87.74 °
Mg ×1 at 0.8254 0.2768 0.3787; neighbours 2 F at 1.90–2.09 Å, 3 O at 1.94–2.07 Å
Mn ×1 at 0.5393 0.5265 0.0212; neighbours 2 O at 2.04–2.07 Å, 4 F at 2.13–2.43 Å
Mn ×1 at 0.3850 0.0308 0.2981; neighbours 4 F at 2.04–2.20 Å, 2 O at 2.22–2.29 Å, 1 Mn at 2.75 Å
Mn ×1 at 0.4805 0.8296 0.6776; neighbours 2 O at 1.79–1.91 Å, 4 F at 1.98–2.45 Å
Mn ×1 at 0.8302 0.7742 0.3692; neighbours 3 O at 1.82–1.96 Å, 2 F at 2.01–2.22 Å, 1 Mn at 2.75 Å
Mn ×1 at 0.0915 0.4052 0.7074; neighbours 1 O at 1.94 Å, 4 F at 2.06–2.17 Å
Mn ×1 at 0.0081 0.0034 0.9884; neighbours 1 O at 2.06 Å, 5 F at 2.09–2.35 Å
O ×1 at 0.8133 0.0179 0.2169; neighbours 3 Mn at 1.84–2.29 Å, 1 Mg at 2.01 Å
O ×1 at 0.7643 0.5417 0.2294; neighbours 2 Mn at 1.82–2.04 Å, 1 Mg at 1.94 Å
O ×1 at 0.6598 0.0082 0.5113; neighbours 3 Mn at 1.91–2.22 Å, 1 Mg at 2.07 Å
O ×1 at 0.3307 0.6118 0.8057; neighbours 3 Mn at 1.79–2.07 Å
F ×1 at 0.7753 0.5375 0.5544; neighbours 3 Mn at 2.01–2.45 Å, 1 Mg at 2.09 Å
F ×1 at 0.8208 0.3084 0.8878; neighbours 3 Mn at 2.06–2.17 Å
F ×1 at 0.7572 0.8130 0.8475; neighbours 3 Mn at 1.98–2.43 Å
F ×1 at 0.2201 0.7856 0.4832; neighbours 3 Mn at 2.09–2.22 Å
F ×1 at 0.2976 0.2566 0.1039; neighbours 3 Mn at 2.04–2.35 Å
F ×1 at 0.1711 0.2694 0.4580; neighbours 1 Mg at 1.90 Å, 2 Mn at 2.16 Å
F ×1 at 0.2501 0.0821 0.7775; neighbours 3 Mn at 2.02–2.12 Å
F ×1 at 0.2853 0.7963 0.1256; neighbours 3 Mn at 2.04–2.18 Å
Volume 237.8 Å³ per formula unit, formation energy -4743 kJ/mol

### MgMn12O17F7
Space group P1 (No. 1), 37 atoms in the conventional cell
Cell: a = 4.500 Å, b = 5.607 Å, c = 15.033 Å, α = 86.12 °, β = 88.71 °, γ = 89.88 °
Mg ×1 at 0.6364 0.9822 0.7797; neighbours 2 F at 1.85–2.01 Å, 4 O at 2.01–2.52 Å
Mn ×1 at 0.0348 0.1426 0.4080; neighbours 4 O at 1.83–2.07 Å, 2 F at 1.98–2.22 Å
Mn ×1 at 0.0318 0.8433 0.2481; neighbours 4 O at 1.81–2.06 Å, 2 F at 2.00–2.21 Å
Mn ×1 at 0.0069 0.2010 0.0863; neighbours 4 O at 1.80–2.10 Å, 2 F at 1.98–2.19 Å
Mn ×1 at 0.1411 0.2133 0.7177; neighbours 6 O at 1.83–2.59 Å, 2 Mn at 2.64–2.70 Å
Mn ×1 at 0.0431 0.7875 0.5696; neighbours 4 O at 1.85–2.13 Å, 2 F at 2.03–2.22 Å
Mn ×1 at 0.0284 0.8923 0.9187; neighbours 3 F at 1.98–2.22 Å, 3 O at 2.09–2.33 Å
Mn ×1 at 0.4763 0.4067 0.9289; neighbours 4 O at 1.87–2.00 Å, 2 F at 2.03–2.09 Å, 1 Mn at 2.81 Å
Mn ×1 at 0.5163 0.3099 0.5774; neighbours 5 O at 1.84–1.95 Å, 1 F at 1.94 Å, 2 Mn at 2.70–2.81 Å
Mn ×1 at 0.4987 0.3726 0.2584; neighbours 5 O at 1.81–1.93 Å, 1 F at 1.98 Å, 1 Mn at 2.78 Å
Mn ×1 at 0.5062 0.6627 0.1008; neighbours 4 O at 1.81–1.97 Å, 2 F at 1.91 Å, 1 Mn at 2.78 Å
Mn ×1 at 0.5117 0.6061 0.4189; neighbours 5 O at 1.81–1.95 Å, 1 F at 1.98 Å, 1 Mn at 2.81 Å
Mn ×1 at 0.5112 0.5628 0.7473; neighbours 5 O at 1.80–2.64 Å, 1 F at 1.94 Å, 2 Mn at 2.64–2.81 Å
O ×1 at 0.2412 0.1158 0.3026; neighbours 3 Mn at 1.83–2.03 Å
O ×1 at 0.2626 0.0508 0.6157; neighbours 3 Mn at 1.90–1.95 Å
O ×1 at 0.2163 0.1792 0.9835; neighbours 3 Mn at 1.80–2.12 Å
O ×1 at 0.2338 0.9077 0.1441; neighbours 3 Mn at 1.81–2.08 Å
O ×1 at 0.2416 0.8486 0.4616; neighbours 3 Mn at 1.85–2.02 Å
O ×1 at 0.1930 0.9373 0.7876; neighbours 3 Mn at 1.83–2.64 Å, 2 Mg at 2.01–2.52 Å
O ×1 at 0.2961 0.3685 0.4769; neighbours 3 Mn at 1.81–2.07 Å
O ×1 at 0.2805 0.4248 0.1555; neighbours 3 Mn at 1.82–2.10 Å
O ×1 at 0.2882 0.5922 0.3170; neighbours 3 Mn at 1.81–2.06 Å
O ×1 at 0.2681 0.5048 0.6427; neighbours 4 Mn at 1.87–2.13 Å
O ×1 at 0.2447 0.3962 0.8170; neighbours 3 Mn at 1.80–2.00 Å
O ×1 at 0.7179 0.4375 0.0348; neighbours 3 Mn at 1.90–1.99 Å
O ×1 at 0.7318 0.6276 0.1991; neighbours 3 Mn at 1.81–2.00 Å
O ×1 at 0.7393 0.3711 0.3603; neighbours 3 Mn at 1.89–1.96 Å
O ×1 at 0.7378 0.5761 0.5252; neighbours 3 Mn at 1.91–1.97 Å
O ×1 at 0.6753 0.6601 0.8535; neighbours 3 Mn at 1.89–2.33 Å, 1 Mg at 2.06 Å
O ×1 at 0.7084 0.2642 0.6921; neighbours 4 Mn at 1.95–2.59 Å, 1 Mg at 2.01 Å
F ×1 at 0.2566 0.6682 0.9987; neighbours 3 Mn at 1.92–2.09 Å
F ×1 at 0.7601 0.1499 0.1965; neighbours 3 Mn at 1.98–2.21 Å
F ×1 at 0.7761 0.0957 0.5163; neighbours 3 Mn at 1.94–2.22 Å
F ×1 at 0.7680 0.8522 0.3563; neighbours 3 Mn at 1.98–2.22 Å
F ×1 at 0.7399 0.9100 0.0397; neighbours 3 Mn at 1.91–2.22 Å
F ×1 at 0.7311 0.1496 0.8769; neighbours 1 Mg at 1.85 Å, 2 Mn at 2.03–2.04 Å
F ×1 at 0.7684 0.7860 0.6786; neighbours 2 Mn at 1.94–2.03 Å, 1 Mg at 2.01 Å
Volume 378.3 Å³ per formula unit, formation energy -7577 kJ/mol

### MgMn6O7F5
Space group P1 (No. 1), 19 atoms in the conventional cell
Cell: a = 5.095 Å, b = 5.876 Å, c = 7.766 Å, α = 78.46 °, β = 82.63 °, γ = 82.18 °
Mg ×1 at 0.4927 0.0304 0.9968; neighbours 3 F at 1.93–2.01 Å, 3 O at 1.97–2.09 Å
Mn ×1 at 0.5724 0.5145 0.0237; neighbours 4 O at 1.85–2.03 Å, 1 F at 2.08 Å
Mn ×1 at 0.4906 0.8135 0.6438; neighbours 3 O at 1.79–1.98 Å, 2 F at 2.00–2.43 Å
Mn ×1 at 0.5076 0.1913 0.3553; neighbours 4 O at 1.91–1.95 Å, 1 F at 2.14 Å
Mn ×1 at 0.9742 0.3218 0.6698; neighbours 3 O at 1.89–2.03 Å, 3 F at 1.94–2.22 Å
Mn ×1 at 0.9836 0.6608 0.3213; neighbours 3 F at 2.07–2.20 Å, 3 O at 2.09–2.17 Å
Mn ×1 at 0.9782 0.9935 0.9927; neighbours 3 O at 1.83–2.07 Å, 3 F at 1.96–2.15 Å
O ×1 at 0.7991 0.0668 0.7962; neighbours 2 Mn at 1.83–1.89 Å, 1 Mg at 2.06 Å
O ×1 at 0.7778 0.7542 0.0851; neighbours 3 Mn at 1.83–2.17 Å, 1 Mg at 2.09 Å
O ×1 at 0.6893 0.2073 0.1172; neighbours 3 Mn at 1.85–2.07 Å, 1 Mg at 1.97 Å
O ×1 at 0.6984 0.5348 0.7694; neighbours 3 Mn at 1.94–1.98 Å
O ×1 at 0.6800 0.8840 0.4327; neighbours 3 Mn at 1.79–2.10 Å
O ×1 at 0.2861 0.1129 0.5732; neighbours 3 Mn at 1.92–2.03 Å
O ×1 at 0.3351 0.4730 0.2297; neighbours 3 Mn at 1.87–2.09 Å
F ×1 at 0.7977 0.3666 0.4368; neighbours 3 Mn at 2.07–2.14 Å
F ×1 at 0.3340 0.7983 0.8954; neighbours 3 Mn at 2.00–2.15 Å, 1 Mg at 2.01 Å
F ×1 at 0.1693 0.5877 0.5703; neighbours 3 Mn at 1.94–2.43 Å
F ×1 at 0.2036 0.9520 0.1861; neighbours 2 Mn at 1.96–2.19 Å, 1 Mg at 1.97 Å
F ×1 at 0.2024 0.2485 0.9044; neighbours 1 Mg at 1.93 Å, 2 Mn at 1.97–2.22 Å
Volume 224.5 Å³ per formula unit, formation energy -4243 kJ/mol

### MgMn12O17F7
Space group P1 (No. 1), 37 atoms in the conventional cell
Cell: a = 4.692 Å, b = 5.603 Å, c = 14.656 Å, α = 89.64 °, β = 86.30 °, γ = 89.67 °
Mg ×1 at 0.0136 0.6497 0.4158; neighbours 5 O at 1.86–2.19 Å, 1 F at 2.09 Å
Mn ×1 at 0.9936 0.1731 0.5885; neighbours 4 O at 1.98–2.25 Å, 2 F at 2.05–2.38 Å
Mn ×1 at 0.0114 0.8316 0.7564; neighbours 4 O at 1.83–2.13 Å, 2 F at 2.00–2.25 Å
Mn ×1 at 0.0165 0.1567 0.9197; neighbours 4 O at 1.83–2.09 Å, 2 F at 1.97–2.26 Å
Mn ×1 at 0.9932 0.1794 0.2523; neighbours 4 O at 2.00–2.36 Å, 2 F at 2.02–2.30 Å
Mn ×1 at 0.5307 0.9117 0.4248; neighbours 4 O at 1.82–2.11 Å, 2 F at 2.03–2.05 Å, 1 Mn at 2.74 Å
Mn ×1 at 0.0073 0.8275 0.0854; neighbours 3 O at 1.84–2.00 Å, 3 F at 2.00–2.09 Å
Mn ×1 at 0.5079 0.3328 0.0761; neighbours 4 O at 1.90–2.00 Å, 2 F at 2.05–2.11 Å
Mn ×1 at 0.5141 0.3983 0.4088; neighbours 5 O at 1.80–1.94 Å, 1 F at 1.92 Å, 1 Mn at 2.74 Å
Mn ×1 at 0.5572 0.3501 0.7456; neighbours 5 O at 1.86–1.98 Å, 1 F at 1.99 Å, 2 Mn at 2.78 Å
Mn ×1 at 0.5298 0.6208 0.9050; neighbours 4 O at 1.80–1.98 Å, 2 F at 1.94–2.00 Å, 1 Mn at 2.79 Å
Mn ×1 at 0.5629 0.6220 0.5859; neighbours 5 O at 1.83–1.98 Å, 1 F at 2.02 Å, 1 Mn at 2.78 Å
Mn ×1 at 0.5045 0.6283 0.2319; neighbours 5 O at 1.78–2.02 Å, 1 F at 2.34 Å
O ×1 at 0.7921 0.0928 0.7073; neighbours 3 Mn at 1.88–1.98 Å
O ×1 at 0.7191 0.1511 0.3622; neighbours 3 Mn at 1.80–2.00 Å
O ×1 at 0.8159 0.1083 0.0298; neighbours 3 Mn at 1.83–2.00 Å
O ×1 at 0.8106 0.8710 0.8664; neighbours 3 Mn at 1.83–2.06 Å
O ×1 at 0.7821 0.8745 0.5174; neighbours 3 Mn at 1.86–2.25 Å, 1 Mg at 2.19 Å
O ×1 at 0.7630 0.8540 0.1882; neighbours 3 Mn at 1.84–2.36 Å
O ×1 at 0.7729 0.4188 0.5061; neighbours 3 Mn at 1.87–2.13 Å, 1 Mg at 2.12 Å
O ×1 at 0.7562 0.3936 0.8513; neighbours 3 Mn at 1.80–2.09 Å
O ×1 at 0.7857 0.5743 0.6826; neighbours 3 Mn at 1.83–2.13 Å
O ×1 at 0.7002 0.6307 0.3420; neighbours 3 Mn at 1.82–2.11 Å, 1 Mg at 1.88 Å
O ×1 at 0.7007 0.3810 0.1842; neighbours 3 Mn at 1.78–2.07 Å
O ×1 at 0.3076 0.3731 0.9678; neighbours 3 Mn at 1.91–2.00 Å
O ×1 at 0.3283 0.6127 0.8039; neighbours 3 Mn at 1.81–2.07 Å
O ×1 at 0.3559 0.3732 0.6398; neighbours 3 Mn at 1.85–2.22 Å
O ×1 at 0.3385 0.6490 0.4826; neighbours 1 Mg at 1.86 Å, 3 Mn at 1.90–1.93 Å
O ×1 at 0.2711 0.5924 0.1369; neighbours 3 Mn at 1.84–2.00 Å
O ×1 at 0.2527 0.4288 0.3196; neighbours 3 Mn at 1.85–2.15 Å, 1 Mg at 2.14 Å
F ×1 at 0.7545 0.6065 0.0114; neighbours 3 Mn at 1.94–2.11 Å
F ×1 at 0.2732 0.1305 0.8081; neighbours 3 Mn at 1.97–2.25 Å
F ×1 at 0.2643 0.1751 0.4727; neighbours 3 Mn at 1.92–2.05 Å
F ×1 at 0.2750 0.8548 0.6435; neighbours 3 Mn at 2.00–2.38 Å
F ×1 at 0.2769 0.8541 0.9744; neighbours 3 Mn at 2.00–2.26 Å
F ×1 at 0.2583 0.0837 0.1449; neighbours 3 Mn at 2.02–2.09 Å
F ×1 at 0.2362 0.8889 0.3276; neighbours 3 Mn at 2.05–2.34 Å, 1 Mg at 2.09 Å
Volume 384.5 Å³ per formula unit, formation energy -7632 kJ/mol